# Crystal structure (computed, from a machine-learned potential, ±0.03 eV/atom)

### Sb2O3
Space group Pccn (No. 56), 20 atoms in the conventional cell
Cell: a = 4.873 Å, b = 12.393 Å, c = 5.385 Å
Sb ×8; neighbours 3 O at 1.98–2.02 Å
O ×4; neighbours 2 Sb at 2.02 Å
O ×8; neighbours 2 Sb at 1.98–2.01 Å
Volume 81.3 Å³ per formula unit, formation energy -1.477 eV/atom